Relaxed crystal structures (computed, ±1.2 kcal/mol per atom)

Na5In3ZrP6O24
Space group P1 (No. 1), 117 atoms in the conventional cell
Cell: a = 8.933 Å, b = 8.936 Å, c = 22.010 Å, α = 89.96 °, β = 89.84 °, γ = 60.05 °
Na: neighbours 6 to 8 O at 2.31–3.04 Å
Zr: neighbours 6 O at 1.99–2.13 Å
In: neighbours 6 O at 2.02–2.22 Å
P: neighbours 4 O at 1.51–1.57 Å
O: neighbours 1 P at 1.51–1.57 Å, 0 to 1 In at 2.02–2.22 Å, 0 to 3 Na at 2.31–3.04 Å, 0 to 1 Zr at 1.99–2.13 Å
Volume 507.5 Å³ per formula unit, formation energy -2321 kcal/mol

---

WN2
Space group Pnma (No. 62), 12 atoms in the conventional cell
Cell: a = 6.016 Å, b = 6.017 Å, c = 8.508 Å
W ×4 at 0.0019 0.2500 0.6250; neighbours 4 N at 1.84 Å
N ×4 at 0.0000 0.0000 0.5000; neighbours 2 W at 1.84 Å
N ×4 at 0.2462 0.7500 0.2481; neighbours 2 W at 1.84 Å
Volume 77.0 Å³ per formula unit, formation energy 9 kcal/mol

---

DyRh2Zn20
Space group Fd-3m (No. 227), 184 atoms in the conventional cell, origin choice 2
Cell: a = 14.104 Å
Dy ×8 at 0.6250 0.1250 0.6250; neighbours 16 Zn at 3.05–3.09 Å
Zn ×96 at 0.1759 0.8097 0.3097; neighbours 10 Zn at 2.60–3.00 Å, 1 Rh at 2.75 Å, 1 Dy at 3.09 Å
Zn ×16 at 0.2500 0.0000 0.2500; neighbours 12 Zn at 3.00 Å, 2 Dy at 3.05 Å
Zn ×48 at 0.3750 0.8750 0.0123; neighbours 2 Rh at 2.50 Å, 10 Zn at 2.65–2.78 Å
Rh ×16 at 0.0000 0.5000 0.0000; neighbours 12 Zn at 2.50–2.75 Å
Volume 350.7 Å³ per formula unit, formation energy -146 kcal/mol
Same arrangement of atoms: UOs2Zn20, GdNi2Cd20, ZrCo2Zn20, CeNi2Cd20

---

MnAuO2
Space group C2/m (No. 12), 8 atoms in the conventional cell
Cell: a = 5.554 Å, b = 2.909 Å, c = 6.249 Å, β = 102.97 °
Mn ×2 at 0.5000 0.0000 0.0000; neighbours 6 O at 1.94–2.23 Å
Au ×2 at 0.0000 0.0000 0.5000; neighbours 2 O at 2.04 Å
O ×4 at 0.5997 0.5000 0.8346; neighbours 3 Mn at 1.94–2.23 Å, 1 Au at 2.04 Å
Volume 49.2 Å³ per formula unit, formation energy -119 kcal/mol

---

SbN2F5
Space group P2/c (No. 13), 32 atoms in the conventional cell
Cell: a = 5.586 Å, b = 6.605 Å, c = 14.248 Å, β = 90.11 °
Sb ×4 at 0.7505 0.4394 0.3445; neighbours 6 F at 1.83–2.04 Å
N ×4 at 0.2510 0.8732 0.3760; neighbours 1 N at 1.10 Å
N ×4 at 0.7500 0.9506 0.0559; neighbours 1 N at 1.10 Å
F ×4 at 0.9998 0.3634 0.4209; neighbours 1 Sb at 1.84 Å
F ×4 at 0.5017 0.6373 0.9208; neighbours 1 Sb at 1.84 Å
F ×4 at 0.7510 0.7076 0.3772; neighbours 1 Sb at 1.83 Å
F ×2 at 0.0000 0.5331 0.2500; neighbours 2 Sb at 2.04 Å
F ×2 at 0.5000 0.4667 0.7500; neighbours 2 Sb at 2.04 Å
F ×4 at 0.7496 0.2075 0.2732; neighbours 1 Sb at 1.84 Å
Volume 131.4 Å³ per formula unit, formation energy -324 kcal/mol

---

Cs2SiP2
Space group Ibam (No. 72), 20 atoms in the conventional cell
Cell: a = 7.364 Å, b = 14.002 Å, c = 6.152 Å
Cs ×8 at 0.3378 0.6489 0.5000; neighbours 6 P at 3.47–3.84 Å, 2 Si at 3.59 Å, 11 Cs at 3.89–5.85 Å
Si ×4 at 0.0000 0.5000 0.2500; neighbours 4 P at 2.28 Å, 4 Cs at 3.59 Å
P ×8 at 0.1544 0.5881 0.0000; neighbours 2 Si at 2.28 Å, 6 Cs at 3.47–3.84 Å
Volume 158.6 Å³ per formula unit, formation energy -70 kcal/mol

---

YbAlO3
Space group Pm-3m (No. 221), 5 atoms in the conventional cell
Cell: a = 3.646 Å
Yb ×1 at 0.5000 0.5000 0.5000; neighbours 12 O at 2.58 Å
Al ×1 at 0.0000 0.0000 0.0000; neighbours 6 O at 1.82 Å
O ×3 at 0.5000 0.0000 0.0000; neighbours 2 Al at 1.82 Å, 4 Yb at 2.58 Å
Volume 48.5 Å³ per formula unit, formation energy -397 kcal/mol
Same arrangement of atoms: KAuCl3, AlUO3, ZnYbO3, NaCoO3

---

MgFe6O6F6
Space group P1 (No. 1), 19 atoms in the conventional cell
Cell: a = 5.009 Å, b = 5.621 Å, c = 7.504 Å, α = 83.45 °, β = 85.60 °, γ = 83.82 °
Mg ×1 at 0.4908 0.5056 0.5013; neighbours 3 F at 1.90–2.09 Å, 3 O at 1.99–2.05 Å
Fe ×1 at 0.5445 0.9084 0.6993; neighbours 4 O at 1.82–2.06 Å, 1 F at 2.23 Å
Fe ×1 at 0.4839 0.5001 0.0237; neighbours 3 O at 1.89–1.98 Å, 3 F at 2.12–2.19 Å
Fe ×1 at 0.4783 0.1093 0.3136; neighbours 4 O at 1.89–2.08 Å, 1 F at 1.96 Å
Fe ×1 at 0.0186 0.3052 0.6796; neighbours 2 O at 1.93 Å, 4 F at 2.08–2.12 Å
Fe ×1 at 0.9867 0.6594 0.3310; neighbours 2 O at 2.00–2.01 Å, 4 F at 2.09–2.13 Å
Fe ×1 at 0.9941 0.9938 0.9900; neighbours 3 O at 1.86–1.98 Å, 3 F at 2.08–2.12 Å
O ×1 at 0.8434 0.0205 0.7690; neighbours 3 Fe at 1.82–1.94 Å
O ×1 at 0.6848 0.1853 0.0974; neighbours 3 Fe at 1.89–1.98 Å
O ×1 at 0.6455 0.8192 0.4427; neighbours 3 Fe at 1.94–2.06 Å, 1 Mg at 1.99 Å
O ×1 at 0.3577 0.1779 0.5692; neighbours 3 Fe at 1.90–2.03 Å, 1 Mg at 2.02 Å
O ×1 at 0.3314 0.4686 0.2631; neighbours 3 Fe at 1.89–2.08 Å, 1 Mg at 2.05 Å
O ×1 at 0.3322 0.8061 0.9137; neighbours 3 Fe at 1.93–1.98 Å
F ×1 at 0.8293 0.3347 0.4340; neighbours 1 Mg at 1.92 Å, 2 Fe at 2.11 Å
F ×1 at 0.8165 0.6819 0.0828; neighbours 3 Fe at 2.08–2.14 Å
F ×1 at 0.6601 0.5127 0.7469; neighbours 1 Mg at 2.09 Å, 3 Fe at 2.09–2.23 Å
F ×1 at 0.1641 0.9754 0.2386; neighbours 3 Fe at 1.96–2.10 Å
F ×1 at 0.1469 0.6405 0.5872; neighbours 1 Mg at 1.90 Å, 2 Fe at 2.08–2.13 Å
F ×1 at 0.1911 0.3118 0.9251; neighbours 3 Fe at 2.10–2.12 Å
Volume 208.2 Å³ per formula unit, formation energy -940 kcal/mol